Crystal structures (calculated, machine-learned potential, ±0.05 eV per atom)

Na6Ca2Zr2Si3S3O24
Space group P1 (No. 1), 120 atoms in the conventional cell
Cell: a = 9.015 Å, b = 9.086 Å, c = 22.749 Å, α = 90.34 °, β = 91.80 °, γ = 119.49 °
Na: neighbours 4 to 8 O at 2.20–3.04 Å
Ca: neighbours 6 to 8 O at 2.16–3.10 Å
Zr: neighbours 6 to 7 O at 1.95–2.48 Å
Si: neighbours 4 O at 1.58–1.71 Å
S: neighbours 4 O at 1.44–1.51 Å
O: neighbours 0 to 1 Si at 1.58–1.71 Å, 0 to 3 Na at 2.20–3.04 Å, 0 to 1 Ca at 2.16–3.10 Å, 0 to 1 S at 1.44–1.51 Å, 0 to 1 Zr at 1.95–2.48 Å
Volume 540.2 Å³ per formula unit, formation energy −105.32 eV per formula unit

---

SiO2
Space group P1 (No. 1), 24 atoms in the conventional cell
Cell: a = 4.969 Å, b = 4.988 Å, c = 16.781 Å, α = 98.25 °, β = 90.02 °, γ = 119.84 °
Si ×1 at 0.4889 0.3482 0.9064
Si ×1 at 0.8329 0.2438 0.1562
Si ×1 at 0.9410 0.4649 0.6569
Si ×1 at 0.4741 0.5353 0.0931
Si ×1 at 0.8387 0.3116 0.3435
Si ×1 at 0.1389 0.6475 0.8437
Si ×1 at 0.5290 0.6918 0.4064
Si ×1 at 0.5912 0.7567 0.5938
O ×1 at 0.8803 0.2323 0.2499
O ×1 at 0.2644 0.4110 0.8525
O ×1 at 0.1531 0.4951 0.1249
O ×1 at 0.7246 0.9035 0.1046
O ×1 at 0.4223 0.3892 0.9993
O ×1 at 0.5788 0.0023 0.3752
O ×1 at 0.5818 0.3514 0.1445
O ×1 at 0.4183 0.9975 0.8756
O ×1 at 0.8235 0.0967 0.6454
O ×1 at 0.2328 0.6491 0.6057
O ×1 at 0.6605 0.5051 0.6248
O ×1 at 0.7270 0.5657 0.3544
O ×1 at 0.6494 0.7690 0.5000
O ×1 at 0.0345 0.6107 0.7507
O ×1 at 0.1634 0.4382 0.3953
O ×1 at 0.8505 0.5834 0.8972
Volume 44.5 Å³ per formula unit, formation energy −9.51 eV per formula unit

---

PmYAl2
Space group Fm-3m (No. 225), 16 atoms in the conventional cell
Cell: a = 7.231 Å
Pm ×4 at 0.5000 0.5000 0.5000
Y ×4 at 0.5000 0.5000 0.0000
Al ×8 at 0.7500 0.2500 0.2500
Volume 94.5 Å³ per formula unit, formation energy −1.84 eV per formula unit

* * *

Crystal structure (±0.03 eV/atom)

### Li6Fe3Sb3O16
Space group P1 (No. 1), 28 atoms in the conventional cell
Cell: a = 5.918 Å, b = 5.964 Å, c = 9.824 Å, α = 89.16 °, β = 88.77 °, γ = 60.66 °
Li ×1 at 0.6804 0.6641 0.5134; neighbours 5 O at 2.06–2.42 Å
Li ×1 at 0.6522 0.6735 0.8729; neighbours 4 O at 1.95–2.23 Å
Li ×1 at 0.0458 0.9877 0.9947; neighbours 4 O at 1.76–2.06 Å
Li ×1 at 0.0162 0.9980 0.5036; neighbours 4 O at 1.78–1.93 Å
Li ×1 at 0.3243 0.3377 0.0139; neighbours 5 O at 2.00–2.44 Å
Li ×1 at 0.3428 0.3182 0.3900; neighbours 4 O at 1.93–2.07 Å
Fe ×1 at 0.3402 0.8264 0.2205; neighbours 6 O at 1.97–2.10 Å
Fe ×1 at 0.1579 0.1745 0.7138; neighbours 6 O at 1.86–1.94 Å
Fe ×1 at 0.1580 0.6699 0.7154; neighbours 6 O at 1.87–2.18 Å
Sb ×1 at 0.8344 0.3330 0.2151; neighbours 6 O at 1.93–2.03 Å
Sb ×1 at 0.8348 0.8282 0.2135; neighbours 6 O at 1.93–2.02 Å
Sb ×1 at 0.6517 0.1755 0.7153; neighbours 6 O at 1.96–2.01 Å
O ×1 at 0.8489 0.3074 0.6058; neighbours 2 Li at 1.90–2.06 Å, 1 Fe at 1.93 Å, 1 Sb at 1.99 Å
O ×1 at 0.9768 0.5094 0.3260; neighbours 2 Sb at 1.99 Å, 2 Li at 2.00–2.38 Å
O ×1 at 0.6798 0.6589 0.0997; neighbours 2 Sb at 2.02 Å, 1 Fe at 2.10 Å, 1 Li at 2.23 Å
O ×1 at 0.9913 0.0001 0.3233; neighbours 1 Li at 1.78 Å, 2 Sb at 2.02 Å, 1 Fe at 2.05 Å
O ×1 at 0.9801 0.0341 0.8193; neighbours 1 Li at 1.76 Å, 2 Fe at 1.92–2.16 Å, 1 Sb at 2.00 Å
O ×1 at 0.8542 0.8436 0.6128; neighbours 1 Fe at 1.88 Å, 2 Li at 1.93–2.08 Å, 1 Sb at 2.01 Å
O ×1 at 0.5195 0.4991 0.3232; neighbours 1 Sb at 1.93 Å, 1 Li at 1.93 Å, 1 Fe at 1.98 Å
O ×1 at 0.5239 0.9648 0.3253; neighbours 1 Sb at 1.93 Å, 2 Li at 1.95–2.42 Å, 1 Fe at 1.97 Å
O ×1 at 0.7003 0.1495 0.1023; neighbours 2 Sb at 1.99 Å, 2 Li at 2.06–2.14 Å
O ×1 at 0.2960 0.8587 0.6212; neighbours 2 Li at 1.86–2.23 Å, 2 Fe at 1.88–1.91 Å
O ×1 at 0.4637 0.0381 0.8236; neighbours 1 Fe at 1.93 Å, 2 Li at 1.96–2.44 Å, 1 Sb at 1.96 Å
O ×1 at 0.4600 0.5028 0.8179; neighbours 1 Fe at 1.87 Å, 2 Li at 1.95–2.44 Å, 1 Sb at 1.99 Å
O ×1 at 0.3345 0.3116 0.6009; neighbours 2 Fe at 1.94–2.18 Å, 1 Sb at 2.00 Å, 1 Li at 2.07 Å
O ×1 at 0.1559 0.1593 0.1111; neighbours 2 Li at 1.87–2.00 Å, 1 Sb at 1.94 Å, 1 Fe at 2.04 Å
O ×1 at 0.0237 0.4831 0.8071; neighbours 2 Fe at 1.86 Å, 1 Li at 2.01 Å
O ×1 at 0.1530 0.6924 0.1064; neighbours 2 Li at 1.89–2.06 Å, 1 Sb at 1.94 Å, 1 Fe at 2.02 Å
Volume 302.2 Å³ per formula unit, formation energy -1.778 eV/atom